# Bond lengths by coordination number (calculated, machine-learned potential)

bond   neighbours  average length, median (Å)  average length, middle 80% (Å)  crystals  example
Ce–Se  6           2.97                        2.92–2.99                       10        RbCeSe2
Ce–Se  7           3.06                        2.99–3.13                       9         MgCe2Se4
Ce–Se  8           3.09                        3.06–3.14                       28        MgCe2Se4
Ce–Se  9           3.13                        3.08–3.25                       6         CeSe2

- Ce(III)–Se: neighbours 6, average length, median 2.97 Å, average length, middle 80% 2.92–2.99 Å, crystals 5, example MgCe2Se4
- Ce(III)–Se: neighbours 8, average length, median 3.10 Å, average length, middle 80% 3.06–3.13 Å, crystals 7, example MgCe2Se4